# Median bond lengths in relaxed crystals (calculated, machine-learned potential)

| bond | neighbours | average length, median (Å) | average length, middle 80% (Å) | crystals | example |
| --- | --- | --- | --- | --- | --- |
| Ce(III)–Br | 6 | 2.86 | 2.85–2.86 | 10 | Cs2AgCeBr6 |

* * *

# CeBr3O7 polymorphs (±1.7 kcal/mol)

a) P-1, 206.1 Å³ per formula unit, energy above the lowest 0.0 kcal/mol
   Ce: 6 O at 2.11–2.38 Å
   Br: 1 to 2 O at 1.72–1.79 Å, 0 to 1 Br at 2.69 Å
   O: 0 to 1 Br at 1.72–1.79 Å, 0 to 2 Ce at 2.11–2.38 Å, 0 to 1 O at 1.21 Å

b) P1, 188.8 Å³ per formula unit, energy above the lowest 2.5 kcal/mol
   Ce: 7 O at 1.82–2.54 Å
   Br: 1 to 2 O at 1.70–1.81 Å
   O: 0 to 2 Ce at 1.82–2.54 Å, 0 to 1 Br at 1.70–1.81 Å, 0 to 1 O at 1.21 Å

* * *

# Numbers of Br neighbours of Ce, 20 sites with Br alone

neighbours,share
4,10%
6,60%
7,15%
8,10%
9,5%

* * *

# Mixtures of solids and their lowest-energy products at 0 K

CeBr3 + EuBr2: no products of lower energy found

HfTe2 + SnTe: no products of lower energy found

CaBr2 + HfBr4: no products of lower energy found

WCl6 + 2 Nd → W + 2 NdCl3
Formation energies (kcal/mol): WCl6 -147; Nd 0; W 0; NdCl3 -248.
ΔE = 1×(0) + 2×(-248) − 1×(-147) − 2×(0) = -349 ± 4 kcal/mol

Rb2S + Eu → 2 Rb + EuS
Formation energies (kcal/mol): Rb2S -84; Eu 0; Rb 0; EuS -114.
ΔE = 2×(0) + 1×(-114) − 1×(-84) − 1×(0) = -30 ± 3 kcal/mol

4 TiSe2 + Fe → FeTi4Se8
Formation energies (kcal/mol): TiSe2 -85; Fe 0; FeTi4Se8 -347.
ΔE = 1×(-347) − 4×(-85) − 1×(0) = -7 ± 11 kcal/mol

PbS + Y2S3: no products of lower energy found

PtO2 + 2 Ce2O3 → Pt + 4 CeO2
Formation energies (kcal/mol): PtO2 -40; Ce2O3 -433; Pt 0; CeO2 -264.
ΔE = 1×(0) + 4×(-264) − 1×(-40) − 2×(-433) = -150 ± 6 kcal/mol

SrSe + Dy2Se3 → SrDy2Se4
Formation energies (kcal/mol): SrSe -110; Dy2Se3 -250; SrDy2Se4 -365.
ΔE = 1×(-365) − 1×(-110) − 1×(-250) = -5 ± 5 kcal/mol

WCl6 + 6 Ag → W + 6 AgCl
Formation energies (kcal/mol): WCl6 -146.51; Ag 0.00; W 0.00; AgCl -30.46.
ΔE = 1×(0.00) + 6×(-30.46) − 1×(-146.51) − 6×(0.00) ≈ -36 ± 6 kcal/mol

* * *

CeBr3 + 3 Cs ⟶ Ce + 3 CsBr
Formation energies (kcal/mol): CeBr3 -206.8; Cs 0.0; Ce 0.0; CsBr -95.6.
ΔE = 1×(0.0) + 3×(-95.6) − 1×(-206.8) − 3×(0.0) ≈ -80 ± 3 kcal/mol

XeF2 + 2 Ag ⟶ Xe + 2 AgF
Formation energies (kcal/mol): XeF2 -36.2; Ag 0.0; Xe 0.0; AgF -48.8.
ΔE = 1×(0.0) + 2×(-48.8) − 1×(-36.2) − 2×(0.0) ≈ -61 ± 2 kcal/mol

* * *

2 CeBr3 + 3 Pm ⟶ 2 Ce + 3 PmBr2   -27 ± 20 kJ/mol
Np2Se5 + Dy2Se3: no products of lower energy found